Mg14CoSiO16 polymorphs (calculated, ±20 kJ/mol)

A) Cm, 297.0 Å³ per formula unit, relative energy 42.0 kJ/mol
   Mg: 6 O at 1.96–2.24 Å
   Co: 6 O at 2.14–2.21 Å
   Si: 5 O at 1.65–2.02 Å
   O: 4 to 6 Mg at 1.96–2.24 Å, 0 to 2 Co at 2.14–2.21 Å, 0 to 1 Si at 1.65–2.02 Å

B) Pm, 297.3 Å³ per formula unit, relative energy 0.0 kJ/mol
   Mg: 6 O at 2.01–2.23 Å
   Co: 6 O at 2.12–2.32 Å
   Si: 4 O at 1.66–1.85 Å
   O: 4 to 6 Mg at 2.01–2.23 Å, 0 to 2 Co at 2.12–2.32 Å, 0 to 1 Si at 1.66–1.85 Å


Mg14CoSnO16 polymorphs (±5 kcal/mol)

a) Pmmm, 308.9 Å³ per formula unit, energy above the lowest 0.0 kcal/mol; a = 4.250 Å, b = 8.519 Å, c = 8.531 Å
   Mg: 6 O at 2.00–2.26 Å
   Co: 6 O at 2.07–2.23 Å
   Sn: 6 O at 2.13–2.26 Å
   O: 4 to 6 Mg at 2.00–2.26 Å, 0 to 2 Co at 2.07–2.23 Å, 0 to 2 Sn at 2.13–2.26 Å
b) P4/mmm, 309.8 Å³ per formula unit, energy above the lowest 1.3 kcal/mol; a = 8.535 Å, c = 4.253 Å
   Mg: 6 O at 2.00–2.24 Å
   Co: 6 O at 2.13–2.18 Å
   Sn: 6 O at 2.13–2.26 Å
   O: 4 to 6 Mg at 2.00–2.24 Å, 0 to 2 Co at 2.13–2.18 Å, 0 to 2 Sn at 2.13–2.26 Å


Mg14CoZn polymorphs (±7 meV/atom)

a) Amm2, 333.9 Å³ per formula unit, energy above the lowest 0 meV/atom; a = 9.916 Å, b = 6.290 Å, c = 10.705 Å
   Mg: 8 to 12 Mg at 2.97–3.30 Å, 0 to 2 Co at 2.84–3.33 Å, 0 to 2 Zn at 2.86–3.27 Å
   Zn: 10 Mg at 2.86–3.27 Å, 2 Co at 3.15 Å
   Co: 10 Mg at 2.84–3.33 Å, 2 Zn at 3.15 Å
b) P-6m2, 331.6 Å³ per formula unit, energy above the lowest 3 meV/atom; a = 6.213 Å, c = 9.917 Å
   Mg: 10 to 12 Mg at 2.99–3.23 Å, 0 to 2 Zn at 3.08–3.11 Å, 0 to 2 Co at 2.96–3.11 Å
   Zn: 12 Mg at 3.08–3.11 Å
   Co: 12 Mg at 2.96–3.11 Å


Mg14CrBO16 polymorphs

A) P4mm, 297.7 Å³ per formula unit, relative energy 15 meV/atom; a = 8.475 Å, c = 4.144 Å
   Mg: 6 O at 1.93–2.23 Å
   Cr: 6 O at 2.00–2.07 Å
   B: 1 O at 1.33 Å
   O: 0 to 2 Cr at 2.00–2.07 Å, 4 to 6 Mg at 1.93–2.23 Å, 0 to 1 B at 1.33 Å

B) Pmm2, 297.4 Å³ per formula unit, relative energy 0 meV/atom; a = 8.464 Å, b = 8.480 Å, c = 4.144 Å
   Mg: 6 O at 1.94–2.26 Å
   Cr: 6 O at 1.92–2.07 Å
   B: 1 O at 1.33 Å
   O: 0 to 2 Cr at 1.92–2.07 Å, 4 to 6 Mg at 1.94–2.26 Å, 0 to 1 B at 1.33 Å